## Rb2NaGCl6 in Fm-3m (No. 225): G = Pr, Nd, Gd, Dy and Er (calculated, ±0.7 kcal/mol per atom)

| compound | a (Å) | volume per formula unit (Å³) | G–Cl distance (Å) | energy of formation (kcal/mol) |
| --- | --- | --- | --- | --- |
| Rb2NaPrCl6 | 10.728 | 308.7 | 2.69 | −552 |
| Rb2NaNdCl6 | 10.698 | 306.1 | 2.68 | −554 |
| Rb2NaGdCl6 | 10.605 | 298.1 | 2.63 | −556 |
| Rb2NaDyCl6 | 10.549 | 293.5 | 2.61 | −561 |
| Rb2NaErCl6 | 10.508 | 290.1 | 2.58 | −563 |

## Rb2NaMoX6 in Fm-3m (No. 225): X = F, Br and I (±3 kJ/mol per atom)

- Rb2NaMoF6: a 8.555 Å, X–Mo distance 2.04 Å, formation energy -2780 kJ/mol
- Rb2NaMoBr6: a 10.772 Å, X–Mo distance 2.57 Å, formation energy -1391 kJ/mol
- Rb2NaMoI6: a 11.639 Å, X–Mo distance 2.78 Å, formation energy -1007 kJ/mol